## Crystal structures (calculated, from a machine-learned potential, ±5 kJ/mol per atom)

### PbSO4
Space group Pnma (No. 62), 24 atoms in the conventional cell
Cell: a = 14.073 Å, b = 5.194 Å, c = 4.659 Å
Pb ×4 at 0.1001 0.2500 0.7040; neighbours 9 O at 2.42–2.95 Å
S ×4 at 0.3651 0.2500 0.6622; neighbours 4 O at 1.46–1.49 Å
O ×8 at 0.9187 0.4822 0.7415; neighbours 1 S at 1.49 Å, 3 Pb at 2.51–2.95 Å
O ×4 at 0.3642 0.2500 0.3466; neighbours 1 S at 1.47 Å, 2 Pb at 2.73 Å
O ×4 at 0.7698 0.2500 0.7154; neighbours 1 S at 1.46 Å, 1 Pb at 2.42 Å
Volume 85.1 Å³ per formula unit, formation energy -906 kJ/mol

### MgPrCr2O6
Space group Pmn2_1 (No. 31), 20 atoms in the conventional cell
Cell: a = 7.470 Å, b = 5.351 Å, c = 5.191 Å
Pr ×2 at 0.0000 0.7033 0.0091; neighbours 12 O at 2.27–3.25 Å
Mg ×2 at 0.0000 0.1925 0.4789; neighbours 6 O at 2.10–2.34 Å
Cr ×4 at 0.2491 0.2468 0.9993; neighbours 6 O at 1.91–1.98 Å
O ×2 at 0.5000 0.2027 0.0826; neighbours 2 Cr at 1.94 Å, 1 Mg at 2.18 Å, 2 Pr at 2.27–3.02 Å
O ×4 at 0.1964 0.9679 0.2155; neighbours 2 Cr at 1.91 Å, 2 Pr at 2.30–3.25 Å, 1 Mg at 2.34 Å
O ×4 at 0.8067 0.4435 0.3115; neighbours 2 Cr at 1.97 Å, 1 Mg at 2.16 Å, 2 Pr at 2.55–2.63 Å
O ×2 at 0.5000 0.7272 0.3745; neighbours 2 Cr at 1.98 Å, 1 Mg at 2.10 Å, 2 Pr at 2.41–3.13 Å
Volume 103.7 Å³ per formula unit, formation energy -2645 kJ/mol

### PN3H4
Space group P2_1/c (No. 14), 96 atoms in the conventional cell
Cell: a = 10.701 Å, b = 5.984 Å, c = 13.613 Å, β = 97.88 °
P ×4 at 0.1491 0.9999 0.3392; neighbours 4 N at 1.60–1.66 Å
P ×4 at 0.3913 0.1764 0.3418; neighbours 4 N at 1.60–1.66 Å
P ×4 at 0.2404 0.1098 0.1590; neighbours 4 N at 1.60–1.65 Å
H ×4 at 0.4458 0.0720 0.6566; neighbours 1 N at 1.02 Å
H ×4 at 0.5623 0.0641 0.4526; neighbours 1 N at 1.01 Å
H ×4 at 0.3769 0.0281 0.9465; neighbours 1 N at 1.02 Å
H ×4 at 0.5345 0.0352 0.1451; neighbours 1 N at 1.02 Å
H ×4 at 0.1326 0.0634 0.6175; neighbours 1 N at 1.02 Å
H ×4 at 0.2351 0.1296 0.5356; neighbours 1 N at 1.02 Å
H ×4 at 0.6720 0.2998 0.3964; neighbours 1 N at 1.02 Å
H ×4 at 0.9617 0.1750 0.1556; neighbours 1 N at 1.02 Å
H ×4 at 0.8045 0.1363 0.1405; neighbours 1 N at 1.02 Å
H ×4 at 0.0440 0.1701 0.4527; neighbours 1 N at 1.02 Å
H ×4 at 0.9979 0.2708 0.3390; neighbours 1 N at 1.02 Å
H ×4 at 0.8006 0.1240 0.9756; neighbours 1 N at 1.02 Å
N ×4 at 0.3751 0.1540 0.2240; neighbours 2 P at 1.60 Å
N ×4 at 0.2859 0.0585 0.3968; neighbours 2 P at 1.60 Å
N ×4 at 0.1298 0.0436 0.2221; neighbours 2 P at 1.60 Å
N ×4 at 0.5336 0.0717 0.3784; neighbours 2 H at 1.01 Å, 1 P at 1.66 Å
N ×4 at 0.3944 0.0583 0.8761; neighbours 2 H at 1.02 Å, 1 P at 1.65 Å
N ×4 at 0.1822 0.1844 0.5874; neighbours 2 H at 1.02 Å, 1 P at 1.64 Å
N ×4 at 0.7277 0.4286 0.4251; neighbours 2 H at 1.02 Å, 1 P at 1.65 Å
N ×4 at 0.1241 0.7395 0.3730; neighbours 2 H at 1.02 Å, 1 P at 1.66 Å
N ×4 at 0.0297 0.1337 0.3790; neighbours 2 H at 1.02 Å, 1 P at 1.66 Å
Volume 72.0 Å³ per formula unit, formation energy -285 kJ/mol

### Lu4PdGe8
Space group Pmm2 (No. 25), 13 atoms in the conventional cell
Cell: a = 3.870 Å, b = 3.973 Å, c = 16.259 Å
Lu ×1 at 0.0000 0.0000 0.0919; neighbours 10 Ge at 2.91–3.22 Å, 1 Pd at 3.79 Å, 6 Lu at 3.80–3.97 Å
Lu ×1 at 0.0000 0.5000 0.6134; neighbours 10 Ge at 2.86–3.03 Å, 6 Lu at 3.87–3.97 Å
Lu ×1 at 0.5000 0.5000 0.4017; neighbours 10 Ge at 3.00–3.46 Å, 4 Pd at 3.04 Å, 6 Lu at 3.87–3.97 Å
Lu ×1 at 0.5000 0.0000 0.8909; neighbours 10 Ge at 2.87–3.11 Å, 6 Lu at 3.80–3.97 Å
Ge ×1 at 0.0000 0.0000 0.4723; neighbours 1 Pd at 2.40 Å, 2 Ge at 2.51 Å, 6 Lu at 3.00–3.03 Å
Ge ×1 at 0.0000 0.5000 0.9358; neighbours 2 Ge at 2.55 Å, 6 Lu at 2.87–3.22 Å
Ge ×1 at 0.5000 0.5000 0.0380; neighbours 2 Ge at 2.55 Å, 6 Lu at 2.91–3.11 Å
Ge ×1 at 0.5000 0.0000 0.5708; neighbours 2 Ge at 2.51 Å, 6 Lu at 2.86–3.39 Å
Ge ×1 at 0.0000 0.5000 0.2284; neighbours 2 Pd at 2.53 Å, 4 Ge at 2.77 Å, 4 Lu at 2.98–3.42 Å
Ge ×1 at 0.0000 0.0000 0.7492; neighbours 4 Ge at 2.77 Å, 4 Lu at 2.97–3.01 Å
Ge ×1 at 0.5000 0.0000 0.2271; neighbours 2 Pd at 2.50 Å, 4 Ge at 2.77 Å, 4 Lu at 2.93–3.46 Å
Ge ×1 at 0.5000 0.5000 0.7557; neighbours 4 Ge at 2.77 Å, 4 Lu at 2.96–3.02 Å
Pd ×1 at 0.0000 0.0000 0.3248; neighbours 5 Ge at 2.40–2.53 Å, 5 Lu at 3.04–3.79 Å
Volume 250.0 Å³ per formula unit, formation energy -805 kJ/mol

### ZrS2O9
Space group P2_1/c (No. 14), 48 atoms in the conventional cell
Cell: a = 7.219 Å, b = 8.373 Å, c = 11.433 Å, β = 105.13 °
Zr ×4 at 0.5957 0.2496 0.1087; neighbours 7 O at 2.05–2.51 Å
S ×4 at 0.7172 0.0526 0.3790; neighbours 4 O at 1.41–1.50 Å
S ×4 at 0.7499 0.8837 0.0247; neighbours 4 O at 1.41–1.51 Å
O ×4 at 0.6734 0.1855 0.2900; neighbours 1 S at 1.49 Å, 1 Zr at 2.07 Å
O ×4 at 0.7355 0.1260 0.4997; neighbours 1 S at 1.48 Å, 1 Zr at 2.08 Å
O ×4 at 0.8789 0.9620 0.3724; neighbours 1 S at 1.41 Å
O ×4 at 0.5389 0.9525 0.3549; neighbours 1 S at 1.50 Å, 1 Zr at 2.05 Å
O ×4 at 0.6115 0.7748 0.0643; neighbours 1 S at 1.51 Å, 1 Zr at 2.16 Å
O ×4 at 0.9423 0.8311 0.0563; neighbours 1 S at 1.41 Å
O ×4 at 0.7323 0.0451 0.0762; neighbours 1 S at 1.49 Å, 1 Zr at 2.06 Å
O ×4 at 0.6539 0.6089 0.3910; neighbours 1 S at 1.51 Å, 1 Zr at 2.15 Å
O ×4 at 0.8337 0.4466 0.2281; neighbours 1 Zr at 2.51 Å
Volume 166.8 Å³ per formula unit, formation energy -1969 kJ/mol

### Mg2ClO3
Space group Pnma (No. 62), 24 atoms in the conventional cell
Cell: a = 7.404 Å, b = 6.441 Å, c = 8.256 Å
Mg ×4 at 0.5000 0.5000 0.0000; neighbours 4 O at 2.04–2.07 Å, 2 Cl at 2.51 Å
Mg ×4 at 0.2631 0.2500 0.7551; neighbours 5 O at 2.00–2.08 Å, 1 Cl at 2.63 Å
Cl ×4 at 0.2499 0.7500 0.9367; neighbours 3 Mg at 2.51–2.63 Å
O ×4 at 0.3302 0.2500 0.0001; neighbours 3 Mg at 2.04–2.08 Å
O ×8 at 0.0160 0.3714 0.7289; neighbours 1 O at 1.56 Å, 3 Mg at 2.00–2.07 Å
Volume 98.4 Å³ per formula unit, formation energy -959 kJ/mol

### CsLiH4N2
Space group P6_222 (No. 180), 24 atoms in the conventional cell
Cell: a = 6.243 Å, c = 8.255 Å
Cs ×3 at 0.5000 0.0000 0.5000; neighbours 10 N at 3.36–3.83 Å
Li ×3 at 0.0000 0.0000 0.0000; neighbours 4 N at 2.09 Å
H ×12 at 0.0961 0.6881 0.7815; neighbours 1 N at 1.02 Å
N ×6 at 0.8547 0.7093 0.5000; neighbours 2 H at 1.02 Å, 2 Li at 2.09 Å, 5 Cs at 3.36–3.83 Å
Volume 92.9 Å³ per formula unit, formation energy -367 kJ/mol

### MgUSe2O15
Space group P2_1 (No. 4), 76 atoms in the conventional cell
Cell: a = 7.736 Å, b = 11.897 Å, c = 12.364 Å, β = 108.05 °
Mg ×2 at 0.0444 0.7302 0.3166; neighbours 5 O at 1.98–2.32 Å
Mg ×2 at 0.9650 0.2744 0.1957; neighbours 6 O at 1.98–2.44 Å
U ×2 at 0.6066 0.4299 0.9833; neighbours 7 O at 1.76–2.64 Å
U ×2 at 0.4071 0.5667 0.5186; neighbours 7 O at 1.76–2.65 Å
Se ×2 at 0.7973 0.7367 0.0191; neighbours 4 O at 1.63 Å
Se ×2 at 0.2084 0.2598 0.4852; neighbours 4 O at 1.62 Å
Se ×2 at 0.2520 0.6296 0.0227; neighbours 4 O at 1.60–1.66 Å
Se ×2 at 0.7282 0.3645 0.4562; neighbours 4 O at 1.60–1.66 Å
O ×2 at 0.7368 0.6078 0.9797; neighbours 1 Se at 1.63 Å, 1 U at 2.35 Å
O ×2 at 0.2610 0.3919 0.5115; neighbours 1 Se at 1.63 Å, 1 U at 2.36 Å
O ×2 at 0.7743 0.3981 0.1204; neighbours 1 U at 1.83 Å, 1 Mg at 2.09 Å
O ×2 at 0.2294 0.6063 0.3881; neighbours 1 U at 1.83 Å, 1 Mg at 2.05 Å
O ×2 at 0.3882 0.3126 0.0153; neighbours 1 Se at 1.64 Å, 1 U at 2.32 Å
O ×2 at 0.6020 0.6879 0.4705; neighbours 1 Se at 1.64 Å, 1 U at 2.29 Å
O ×2 at 0.1649 0.6390 0.8841; neighbours 1 Se at 1.64 Å, 1 Mg at 1.99 Å
O ×2 at 0.8142 0.3584 0.5949; neighbours 1 Se at 1.64 Å, 1 Mg at 2.00 Å
O ×2 at 0.4346 0.5504 0.0493; neighbours 1 Se at 1.64 Å, 1 U at 2.27 Å
O ×2 at 0.5547 0.4520 0.4284; neighbours 1 Se at 1.65 Å, 1 U at 2.28 Å
O ×2 at 0.3027 0.7754 0.2680; neighbours 1 Mg at 2.32 Å
O ×2 at 0.6844 0.2400 0.2245; neighbours 1 Mg at 2.34 Å
O ×2 at 0.8940 0.7486 0.1557; neighbours 1 Se at 1.63 Å, 1 Mg at 1.98 Å
O ×2 at 0.1194 0.2337 0.3504; neighbours 1 Se at 1.62 Å, 1 Mg at 1.98 Å
O ×2 at 0.4675 0.4541 0.8428; neighbours 1 U at 1.76 Å
O ×2 at 0.5687 0.5347 0.6502; neighbours 1 U at 1.76 Å
O ×2 at 0.9280 0.7840 0.9481; neighbours 1 Se at 1.63 Å, 1 Mg at 2.19 Å
O ×2 at 0.0779 0.2184 0.5581; neighbours 1 Se at 1.62 Å, 1 Mg at 2.06 Å
O ×2 at 0.9034 0.4423 0.9219; neighbours 1 U at 2.64 Å
O ×2 at 0.1590 0.5698 0.6256; neighbours 1 O at 1.29 Å, 1 U at 2.65 Å
O ×2 at 0.3233 0.7563 0.0733; neighbours 1 Se at 1.66 Å, 1 U at 2.30 Å
O ×2 at 0.6417 0.2396 0.4098; neighbours 1 Se at 1.66 Å, 1 U at 2.32 Å
O ×2 at 0.1148 0.5803 0.0842; neighbours 1 Se at 1.60 Å
O ×2 at 0.8706 0.4027 0.3935; neighbours 1 Se at 1.60 Å
O ×2 at 0.7182 0.5819 0.2565; neighbours 1 O at 1.21 Å
O ×2 at 0.2018 0.4179 0.2452; neighbours 1 O at 1.20 Å, 1 Mg at 2.44 Å
O ×2 at 0.0389 0.4831 0.7362; neighbours 1 O at 1.24 Å
O ×2 at 0.1522 0.4813 0.6839; neighbours 2 O at 1.24–1.29 Å
O ×2 at 0.3371 0.4055 0.2180; neighbours 1 O at 1.20 Å
O ×2 at 0.6071 0.6544 0.2513; neighbours 1 O at 1.21 Å
Volume 270.5 Å³ per formula unit, formation energy -1966 kJ/mol